Lowest-energy products of mixtures of solids, 0 K (calculated, machine-learned potential)

ReS2 + B2S3: no products of lower energy found
Ho2Se3 + U -> 2 HoSe + USe   -0.25 ± 0.2 eV
LaF3 + FeF3: no products of lower energy found
TiO2 + CaO -> CaTiO3   -0.85 ± 0.08 eV
HfF4 + Cu: no products of lower energy found
CeCl3 + RhCl3: no products of lower energy found
ErI3 + SrI2: no products of lower energy found
Dy2S3 + Ni: no products of lower energy found
3 K2O + 2 Gd -> 6 K + Gd2O3   -8.18 ± 0.2 eV
RuF3 + CeF3: no products of lower energy found

11 Nd2Te3 + 11 Tl2Te3 -> 10 Nd2Te5 + 4 Tl5Te3 + 2 NdTlTe2
Formation energies (kJ/mol): Nd2Te3 −831.26; Tl2Te3 −81.22; Nd2Te5 −883.15; Tl5Te3 −201.23; NdTlTe2 −461.54.
ΔE = 10×(−883.15) + 4×(−201.23) + 2×(−461.54) − 11×(−831.26) − 11×(−81.22) ≈ −522 ± 120 kJ/mol

Tl2O3 + Ag2O -> 2 TlAgO2
Formation energies (kJ/mol): Tl2O3 −409.0; Ag2O −34.8; TlAgO2 −226.3.
ΔE = 2×(−226.3) − 1×(−409.0) − 1×(−34.8) ≈ −9 ± 13 kJ/mol

Lu2Se3 + Ag2Se -> 2 AgLuSe2
Formation energies (kJ/mol): Lu2Se3 −1022.5; Ag2Se −41.4; AgLuSe2 −535.3.
ΔE = 2×(−535.3) − 1×(−1022.5) − 1×(−41.4) ≈ −7 ± 20 kJ/mol

FeCl3 + IrCl3: no products of lower energy found

PdI2 + ScI3: no products of lower energy found
PtCl2 + 2 Ag ⟶ Pt + 2 AgCl   -122 ± 10 kJ/mol
6 UO3 + Ru ⟶ RuO2 + 2 U3O8   -122 ± 50 kJ/mol
2 SbF3 + 3 Ba ⟶ 2 Sb + 3 BaF2   -1775 ± 20 kJ/mol
HfO2 + PuO2: no products of lower energy found
NiO + Ru: no products of lower energy found